# YbQIn2 (Cmcm), Q = Ni, Pd and Pt (calculated, machine-learned potential, ±1.2 kcal/mol per atom)

| compound | a (Å) | b (Å) | c (Å) | volume per formula unit (Å³) | Q–In distance (Å) | energy of formation (kcal/mol) |
| --- | --- | --- | --- | --- | --- | --- |
| YbNiIn2 | 4.270 | 10.319 | 7.473 | 82.3 | 2.65 | -44 |
| YbPdIn2 | 4.399 | 10.334 | 7.672 | 87.2 | 2.74 | -68 |
| YbPtIn2 | 4.343 | 10.382 | 7.721 | 87.0 | 2.75 | -72 |

* * *

# YbJ2Ge2 (I4/mmm), J = Mn, Fe, Cu and Zn

compound  a (Å)  c (Å)   volume per formula unit (Å³)  J–Ge distance (Å)  formation energy from the elements (kcal/mol)
YbMn2Ge2  3.959  10.907  85.5                          2.46               -53
YbFe2Ge2  3.891  10.717  81.1                          2.41               -45
YbCu2Ge2  4.034  10.234  83.3                          2.42               -53
YbZn2Ge2  4.190  10.769  94.5                          2.55               -43